Relaxed crystal structures (computed, ±0.05 eV per atom)

### Rb2NaTbCl6
Space group Fm-3m (No. 225), 40 atoms in the conventional cell
Cell: a = 10.573 Å
Rb ×8 at 0.7500 0.2500 0.7500
Na ×4 at 0.0000 0.0000 0.0000
Tb ×4 at 0.5000 0.0000 0.0000
Cl ×24 at 0.7476 0.0000 0.0000
Volume 295.5 Å³ per formula unit, formation energy -24.20 eV per formula unit
Same arrangement of atoms: Rb2AgLaCl6, K2AlAuI6, Rb2KAsI6, Cs2LiYF6

---

### ZnCu2Sb2O8
Space group P2_1/c (No. 14), 52 atoms in the conventional cell
Cell: a = 6.508 Å, b = 8.685 Å, c = 11.723 Å, β = 91.84 °
Zn ×4 at 0.6082 0.8412 0.0515
Cu ×4 at 0.2643 0.8261 0.8589
Cu ×4 at 0.8789 0.9432 0.6068
Sb ×4 at 0.5940 0.5521 0.8535
Sb ×4 at 0.1064 0.9228 0.1394
O ×4 at 0.5424 0.7416 0.3912
O ×4 at 0.1589 0.9871 0.5762
O ×4 at 0.6927 0.4295 0.4730
O ×4 at 0.5871 0.8971 0.5973
O ×4 at 0.0141 0.1206 0.1690
O ×4 at 0.7820 0.1222 0.7127
O ×4 at 0.3689 0.4652 0.3028
O ×4 at 0.9121 0.7165 0.5803
Volume 165.6 Å³ per formula unit, formation energy -16.15 eV per formula unit

---

### LiMnVH2P2O10
Space group P-1 (No. 2), 17 atoms in the conventional cell
Cell: a = 5.163 Å, b = 5.182 Å, c = 7.141 Å, α = 109.77 °, β = 106.89 °, γ = 96.04 °
Li ×1 at 0.0000 0.5000 0.0000
Mn ×1 at 0.0000 0.0000 0.0000
V ×1 at 0.5000 0.5000 0.5000
P ×2 at 0.6129 0.9004 0.2442
H ×2 at 0.9997 0.6310 0.6887
O ×2 at 0.8318 0.8234 0.1418
O ×2 at 0.3232 0.8039 0.0830
O ×2 at 0.3095 0.7794 0.6302
O ×2 at 0.6365 0.7434 0.3973
O ×2 at 0.8513 0.6460 0.7486
Volume 167.6 Å³ per formula unit, formation energy -37.98 eV per formula unit